# Isostructural K2Na2X4Nb2O13, X = Nd, Sm, Eu and Gd, C2/c (No. 15) (computed, ±0.03 eV/atom)

compound: K2Na2Nd4Nb2O13, K2Na2Sm4Nb2O13, K2Na2Eu4Nb2O13, K2Na2Gd4Nb2O13
a (Å): 24.195, 24.036, 23.992, 23.920
b (Å): 5.691, 5.646, 5.628, 5.609
c (Å): 11.265, 11.177, 11.141, 11.105
β (°): 116.7, 116.6, 116.5, 116.4
volume per formula unit (Å³): 346.4, 339.1, 336.5, 333.6
X–O distance (Å): 2.36, 2.33, 2.32, 2.31
formation energy (eV/atom): -3.116, -3.118, -2.970, -3.127